Crystal structure (calculated, ±0.03 eV/atom)

VReO4
Space group C2/m (No. 12), 48 atoms in the conventional cell
Cell: a = 18.748 Å, b = 5.592 Å, c = 4.697 Å, β = 91.60 °
V ×4 at 0.7440 0.5000 0.5060; neighbours 6 O at 1.94–1.97 Å, 2 V at 2.81 Å
V ×2 at 0.0000 0.5000 0.5000; neighbours 6 O at 1.88–1.91 Å, 2 V at 2.80 Å
V ×2 at 0.0000 0.0000 0.5000; neighbours 6 O at 1.96–2.08 Å, 2 V at 2.80 Å
Re ×8 at 0.8745 0.7235 0.0013; neighbours 6 O at 1.93–2.02 Å, 1 Re at 2.50 Å
O ×4 at 0.0772 0.0000 0.1913; neighbours 2 Re at 2.02 Å, 1 V at 2.08 Å
O ×4 at 0.8170 0.5000 0.2218; neighbours 1 V at 1.94 Å, 2 Re at 1.96 Å
O ×4 at 0.0688 0.5000 0.2175; neighbours 1 V at 1.88 Å, 2 Re at 1.95 Å
O ×4 at 0.8273 0.0000 0.1929; neighbours 1 V at 1.97 Å, 2 Re at 2.01 Å
O ×8 at 0.9481 0.7438 0.2974; neighbours 2 V at 1.91–1.96 Å, 1 Re at 1.94 Å
O ×8 at 0.6985 0.2410 0.2955; neighbours 1 Re at 1.93 Å, 2 V at 1.94 Å
Volume 61.5 Å³ per formula unit, formation energy -2.026 eV/atom